Relaxed crystal structure (calculated, from a machine-learned potential, ±5 kJ/mol per atom)

### MgTl3
Space group P6_3/mmc (No. 194), 8 atoms in the conventional cell
Cell: a = 6.586 Å, c = 5.488 Å
Mg ×2 at 0.6667 0.3333 0.2500; neighbours 12 Tl at 3.29–3.33 Å
Tl ×6 at 0.1683 0.3366 0.2500; neighbours 8 Tl at 3.26–3.35 Å, 4 Mg at 3.29–3.33 Å
Volume 103.1 Å³ per formula unit, formation energy -3 kJ/mol
Same arrangement of atoms: BaSr3, Sr3Ca, Eu3Tm, LaAc3

Relaxed crystal structures (±1.2 kcal/mol per atom)

### Mg3Tl
Space group I4/mmm (No. 139), 8 atoms in the conventional cell
Cell: a = 4.470 Å, c = 8.988 Å
Mg ×2 at 0.0000 0.0000 0.5000; neighbours 4 Tl at 3.16 Å, 8 Mg at 3.17 Å
Mg ×4 at 0.0000 0.5000 0.2500; neighbours 8 Mg at 3.16 Å, 4 Tl at 3.17 Å
Tl ×2 at 0.5000 0.5000 0.5000; neighbours 12 Mg at 3.16 Å
Volume 89.8 Å³ per formula unit, formation energy -6 kcal/mol
Same arrangement of atoms: Mg3Tc, Pd3Hg, Rb3Ac, AlGa3

### Mg149Tl
Space group P-6m2 (No. 187), 150 atoms in the conventional cell
Cell: a = 15.891 Å, c = 15.555 Å
Mg ×6 at 0.4670 0.3343 0.5000; neighbours 11 Mg at 3.16–3.20 Å, 1 Tl at 3.18 Å
Mg ×3 at 0.0665 0.5333 0.5000; neighbours 12 Mg at 3.16–3.18 Å
Mg ×3 at 0.2667 0.5335 0.5000; neighbours 12 Mg at 3.17 Å
Mg ×3 at 0.8662 0.7323 0.5000; neighbours 12 Mg at 3.17–3.19 Å
Mg ×6 at 0.0670 0.7336 0.5000; neighbours 12 Mg at 3.17 Å
Mg ×3 at 0.8666 0.9333 0.5000; neighbours 12 Mg at 3.17–3.19 Å
Mg ×12 at 0.7330 0.6661 0.6664; neighbours 12 Mg at 3.17 Å
Mg ×12 at 0.1335 0.4667 0.6666; neighbours 12 Mg at 3.17 Å
Mg ×2 at 0.3333 0.6667 0.6667; neighbours 12 Mg at 3.18 Å
Mg ×6 at 0.9332 0.8664 0.6665; neighbours 12 Mg at 3.17 Å
Mg ×6 at 0.7334 0.8667 0.6666; neighbours 12 Mg at 3.17 Å
Mg ×6 at 0.5330 0.4670 0.6671; neighbours 12 Mg at 3.17–3.19 Å
Mg ×6 at 0.7334 0.4667 0.6671; neighbours 11 Mg at 3.17–3.19 Å, 1 Tl at 3.18 Å
Mg ×6 at 0.8666 0.7332 0.8331; neighbours 12 Mg at 3.17 Å
Mg ×6 at 0.2667 0.5333 0.8334; neighbours 12 Mg at 3.18 Å
Mg ×12 at 0.2667 0.3333 0.8332; neighbours 12 Mg at 3.18 Å
Mg ×6 at 0.0668 0.5334 0.8333; neighbours 12 Mg at 3.17 Å
Mg ×2 at 0.6667 0.3333 0.8330; neighbours 12 Mg at 3.17 Å
Mg ×6 at 0.8667 0.9333 0.8332; neighbours 12 Mg at 3.17 Å
Mg ×12 at 0.8667 0.3334 0.8335; neighbours 12 Mg at 3.17 Å
Mg ×3 at 0.7333 0.4666 0.0000; neighbours 12 Mg at 3.17 Å
Mg ×6 at 0.1333 0.4666 0.0000; neighbours 12 Mg at 3.18 Å
Mg ×3 at 0.5333 0.4667 0.0000; neighbours 12 Mg at 3.17 Å
Mg ×1 at 0.3333 0.6667 0.0000; neighbours 12 Mg at 3.18 Å
Mg ×6 at 0.9334 0.6668 0.0000; neighbours 12 Mg at 3.17 Å
Mg ×3 at 0.7334 0.8667 0.0000; neighbours 12 Mg at 3.18 Å
Mg ×3 at 0.9333 0.8666 0.0000; neighbours 12 Mg at 3.18 Å
Tl ×1 at 0.6667 0.3333 0.5000; neighbours 12 Mg at 3.18 Å
Volume 3401.5 Å³ per formula unit, formation energy -6 kcal/mol
Same arrangement of atoms: Mg149Au, Mg149Bi, Mg149Mo, Mg149Ho

### Mg5Tl2
Space group Ibam (No. 72), 28 atoms in the conventional cell
Cell: a = 7.250 Å, b = 14.139 Å, c = 6.145 Å
Mg ×8 at 0.8420 0.9155 0.0000; neighbours 4 Tl at 2.90–3.17 Å, 5 Mg at 3.15–3.31 Å
Mg ×8 at 0.0000 0.7335 0.7500; neighbours 4 Tl at 2.92–3.06 Å, 5 Mg at 3.07–3.30 Å
Mg ×4 at 0.0000 0.5000 0.7500; neighbours 4 Tl at 3.01 Å, 8 Mg at 3.07–3.30 Å
Tl ×8 at 0.2654 0.6228 0.5000; neighbours 10 Mg at 2.90–3.17 Å
Volume 157.5 Å³ per formula unit, formation energy -17 kcal/mol

### Mg2Tl
Space group P-62m (No. 189), 9 atoms in the conventional cell
Cell: a = 8.040 Å, c = 3.620 Å
Mg ×3 at 0.2822 0.0000 0.5000; neighbours 4 Tl at 2.90 Å, 6 Mg at 3.28 Å
Mg ×3 at 0.3779 0.3779 0.0000; neighbours 5 Tl at 3.04–3.10 Å, 6 Mg at 3.28 Å
Tl ×2 at 0.3333 0.6667 0.5000; neighbours 9 Mg at 2.91–3.10 Å, 2 Tl at 3.62 Å
Tl ×1 at 0.0000 0.0000 0.0000; neighbours 9 Mg at 2.90–3.04 Å, 2 Tl at 3.62 Å
Volume 67.6 Å³ per formula unit, formation energy -8 kcal/mol